# Relaxed crystal structure (computed, ±5 kJ/mol per atom)

### VHO3
Space group P2_1/m (No. 11), 30 atoms in the conventional cell
Cell: a = 4.892 Å, b = 8.678 Å, c = 7.755 Å, β = 103.05 °
V ×4 at 0.4713 0.9439 0.1887; neighbours 5 O at 1.60–1.99 Å
V ×2 at 0.9258 0.7500 0.0660; neighbours 6 O at 1.59–2.24 Å
H ×4 at 0.0695 0.6602 0.5817; neighbours 1 O at 0.99 Å
H ×2 at 0.8170 0.7500 0.4281; neighbours 1 O at 1.06 Å
O ×4 at 0.6787 0.9098 0.9989; neighbours 3 V at 1.84–1.99 Å
O ×4 at 0.1561 0.8951 0.2336; neighbours 2 V at 1.71–1.97 Å
O ×2 at 0.6464 0.7500 0.2587; neighbours 3 V at 1.91–2.24 Å
O ×2 at 0.1111 0.7500 0.9212; neighbours 1 V at 1.59 Å
O ×4 at 0.6374 0.0507 0.3466; neighbours 1 V at 1.60 Å
O ×2 at 0.9428 0.7500 0.5592; neighbours 3 H at 0.99–1.06 Å
Volume 53.5 Å³ per formula unit, formation energy -937 kJ/mol

# Relaxed crystal structures (±0.05 eV per atom)

Ba3GaAs3
Space group Pnma (No. 62), 56 atoms in the conventional cell
Cell: a = 13.318 Å, b = 19.925 Å, c = 6.768 Å
Ba ×8; neighbours 1 Ga at 3.24 Å, 6 As at 3.33–3.57 Å, 10 Ba at 4.28–5.10 Å
Ba ×8; neighbours 1 Ga at 3.26 Å, 6 As at 3.32–3.59 Å, 10 Ba at 4.32–5.17 Å
Ba ×4; neighbours 6 As at 3.28–3.55 Å, 2 Ga at 3.37 Å, 9 Ba at 4.29–5.10 Å
Ba ×4; neighbours 6 As at 3.29–3.51 Å, 2 Ga at 3.38 Å, 9 Ba at 4.29–5.17 Å
Ga ×8; neighbours 4 As at 2.53–2.56 Å, 4 Ba at 3.24–3.38 Å
As ×4; neighbours 2 Ga at 2.53 Å, 6 Ba at 3.29–3.59 Å
As ×4; neighbours 2 Ga at 2.56 Å, 6 Ba at 3.35–3.57 Å
As ×8; neighbours 1 Ga at 2.53 Å, 6 Ba at 3.29–3.43 Å
As ×8; neighbours 1 Ga at 2.53 Å, 6 Ba at 3.28–3.45 Å
Volume 224.5 Å³ per formula unit, formation energy -8.42 eV per formula unit

Ag2BaGeSe4
Space group I222 (No. 23), 16 atoms in the conventional cell
Cell: a = 7.015 Å, b = 7.265 Å, c = 8.187 Å
Ba ×2; neighbours 8 Se at 3.38 Å
Ag ×4; neighbours 4 Se at 2.57–2.88 Å
Ge ×2; neighbours 4 Se at 2.35 Å
Se ×8; neighbours 1 Ge at 2.35 Å, 2 Ag at 2.57–2.88 Å, 2 Ba at 3.38 Å
Volume 208.6 Å³ per formula unit, formation energy -6.88 eV per formula unit

CeTmO3
Space group Pnma (No. 62), 20 atoms in the conventional cell
Cell: a = 6.013 Å, b = 8.353 Å, c = 5.784 Å
Ce ×4; neighbours 8 O at 2.34–3.04 Å
Tm ×4; neighbours 6 O at 2.21–2.25 Å
O ×8; neighbours 2 Tm at 2.21 Å, 3 Ce at 2.35–3.04 Å
O ×4; neighbours 2 Tm at 2.25 Å, 2 Ce at 2.34–2.47 Å
Volume 72.6 Å³ per formula unit, formation energy -19.20 eV per formula unit

Ni3Y5Mn3O18
Space group Pc (No. 7), 58 atoms in the conventional cell
Cell: a = 7.365 Å, b = 5.402 Å, c = 17.144 Å, β = 114.97 °
Y ×2; neighbours 10 O at 2.26–3.15 Å
Y ×2; neighbours 9 O at 2.22–2.95 Å
Y ×2; neighbours 9 O at 2.25–2.96 Å
Y ×2; neighbours 9 O at 2.22–3.08 Å
Y ×2; neighbours 9 O at 2.25–3.10 Å
Mn ×2; neighbours 6 O at 1.81–2.03 Å
Mn ×2; neighbours 6 O at 1.79–2.06 Å
Mn ×2; neighbours 6 O at 1.84–2.05 Å
Ni ×2; neighbours 6 O at 1.87–2.10 Å
Ni ×2; neighbours 6 O at 1.96–2.08 Å
Ni ×2; neighbours 6 O at 1.89–1.92 Å
O ×2; neighbours 1 Mn at 1.83 Å, 1 Ni at 1.96 Å, 2 Y at 2.25–2.38 Å
O ×2; neighbours 1 Ni at 1.89 Å, 1 Mn at 2.06 Å, 3 Y at 2.28–2.61 Å
O ×2; neighbours 1 Mn at 1.84 Å, 1 Ni at 1.99 Å, 2 Y at 2.26–2.33 Å
O ×2; neighbours 1 Mn at 1.79 Å, 1 Ni at 2.10 Å, 2 Y at 2.39–2.53 Å
O ×2; neighbours 1 Mn at 1.90 Å, 1 Ni at 2.05 Å, 3 Y at 2.28–2.59 Å
O ×2; neighbours 1 Ni at 1.91 Å, 1 Mn at 2.03 Å, 3 Y at 2.28–2.53 Å
O ×2; neighbours 1 Mn at 1.86 Å, 1 Ni at 1.90 Å, 2 Y at 2.26–2.43 Å
O ×2; neighbours 1 Mn at 1.87 Å, 1 Ni at 2.08 Å, 3 Y at 2.28–2.55 Å
O ×2; neighbours 1 Ni at 1.90 Å, 1 Mn at 2.00 Å, 2 Y at 2.29–2.32 Å
O ×2; neighbours 1 Mn at 1.83 Å, 1 Ni at 2.02 Å, 3 Y at 2.39–3.15 Å
O ×2; neighbours 1 Ni at 1.92 Å, 1 Mn at 2.05 Å, 3 Y at 2.29–2.75 Å
O ×2; neighbours 1 Ni at 1.95 Å, 1 Mn at 1.96 Å, 3 Y at 2.28–2.52 Å
O ×2; neighbours 1 Mn at 1.87 Å, 1 Ni at 1.98 Å, 3 Y at 2.25–3.08 Å
O ×2; neighbours 1 Ni at 1.92 Å, 1 Mn at 2.05 Å, 3 Y at 2.27–3.10 Å
O ×2; neighbours 1 Mn at 1.81 Å, 1 Ni at 1.87 Å, 2 Y at 2.22–2.96 Å
O ×2; neighbours 1 Ni at 1.91 Å, 1 Mn at 2.01 Å, 3 Y at 2.26–2.95 Å
O ×2; neighbours 1 Mn at 1.84 Å, 1 Ni at 1.96 Å, 2 Y at 2.22–2.27 Å
O ×2; neighbours 1 Mn at 1.84 Å, 1 Ni at 1.89 Å, 2 Y at 2.29–3.15 Å
Volume 309.2 Å³ per formula unit, formation energy -73.60 eV per formula unit

Ti3V5O16
Space group P1 (No. 1), 24 atoms in the conventional cell
Cell: a = 5.782 Å, b = 5.787 Å, c = 8.937 Å, α = 89.47 °, β = 89.44 °, γ = 61.20 °
Ti ×1; neighbours 6 O at 1.87–2.20 Å, 1 Ti at 2.88 Å, 1 V at 2.89 Å
Ti ×1; neighbours 6 O at 1.80–2.18 Å, 1 Ti at 2.88 Å, 1 V at 2.89 Å
Ti ×1; neighbours 6 O at 1.86–2.14 Å, 2 V at 2.85–2.88 Å
V ×1; neighbours 6 O at 1.74–2.09 Å
V ×1; neighbours 6 O at 1.71–2.17 Å, 2 Ti at 2.89 Å
V ×1; neighbours 6 O at 1.71–2.05 Å
V ×1; neighbours 6 O at 1.74–2.11 Å, 1 V at 2.80 Å, 1 Ti at 2.88 Å
V ×1; neighbours 6 O at 1.77–2.12 Å, 1 V at 2.80 Å, 1 Ti at 2.85 Å
O ×1; neighbours 2 V at 1.90–1.98 Å, 1 Ti at 1.93 Å
O ×1; neighbours 1 V at 1.74 Å, 2 Ti at 2.03–2.20 Å
O ×1; neighbours 2 Ti at 1.92–1.94 Å, 1 V at 1.97 Å
O ×1; neighbours 2 Ti at 1.92–1.95 Å, 1 V at 1.93 Å
O ×1; neighbours 2 V at 1.91 Å, 1 Ti at 1.93 Å
O ×1; neighbours 1 Ti at 1.86 Å, 2 V at 1.99–2.01 Å
O ×1; neighbours 1 Ti at 1.88 Å, 2 V at 1.95–2.03 Å
O ×1; neighbours 2 V at 1.71–2.09 Å, 1 Ti at 2.18 Å
O ×1; neighbours 2 Ti at 1.87–1.95 Å, 1 V at 2.02 Å
O ×1; neighbours 3 V at 1.89–2.00 Å
O ×1; neighbours 2 V at 1.77–2.02 Å, 1 Ti at 2.08 Å
O ×1; neighbours 2 V at 1.74–2.05 Å, 1 Ti at 2.14 Å
O ×1; neighbours 1 Ti at 1.90 Å, 2 V at 1.98 Å
O ×1; neighbours 2 V at 1.91 Å, 1 Ti at 1.99 Å
O ×1; neighbours 3 V at 1.71–2.12 Å
O ×1; neighbours 1 Ti at 1.80 Å, 2 V at 1.96–2.17 Å
Volume 262.0 Å³ per formula unit, formation energy -63.99 eV per formula unit

TiU3S6
Space group Pmc2_1 (No. 26), 20 atoms in the conventional cell
Cell: a = 3.702 Å, b = 10.523 Å, c = 10.411 Å
U ×2; neighbours 8 S at 2.75–3.28 Å
U ×2; neighbours 7 S at 2.69–2.85 Å
U ×2; neighbours 7 S at 2.72–2.81 Å
Ti ×2; neighbours 7 S at 2.60–2.76 Å
S ×2; neighbours 2 Ti at 2.60 Å, 3 U at 2.69–3.28 Å
S ×2; neighbours 4 U at 2.72–2.79 Å
S ×2; neighbours 5 U at 2.71–2.81 Å
S ×2; neighbours 2 Ti at 2.70 Å, 3 U at 2.72–2.81 Å
S ×2; neighbours 2 Ti at 2.76 Å, 3 U at 2.80–2.87 Å
S ×2; neighbours 1 Ti at 2.64 Å, 4 U at 2.77 Å
Volume 202.8 Å³ per formula unit, formation energy -17.35 eV per formula unit

SrCu3Ru4O12
Space group Im-3 (No. 204), 40 atoms in the conventional cell
Cell: a = 7.414 Å
Sr ×2; neighbours 12 O at 2.64 Å
Cu ×6; neighbours 4 O at 1.93 Å
Ru ×8; neighbours 6 O at 1.98 Å
O ×24; neighbours 1 Cu at 1.93 Å, 2 Ru at 1.98 Å, 1 Sr at 2.64 Å
Volume 203.8 Å³ per formula unit, formation energy -24.39 eV per formula unit
Same arrangement of atoms: CaCu3Ge4O12, CaPd3V4O12, MgCu3Ti4O12, CaCu3Ti4O12

Gd2Ru2O7
Space group Fd-3m (No. 227), 88 atoms in the conventional cell
Cell: a = 10.178 Å
Gd ×16; neighbours 8 O at 2.20–2.46 Å
Ru ×16; neighbours 6 O at 1.99 Å
O ×48; neighbours 2 Ru at 1.99 Å, 2 Gd at 2.46 Å
O ×8; neighbours 4 Gd at 2.20 Å
Volume 131.8 Å³ per formula unit, formation energy -25.96 eV per formula unit
Same arrangement of atoms: Gd2Hf2O7, La2Sn2O7, Cd2Os2O7, Bi2Os2O7